Relaxed crystal structures (calculated, ±0.03 eV per atom)

### LiMnP4O12
Space group C222_1 (No. 20), 144 atoms in the conventional cell
Cell: a = 8.942 Å, b = 10.939 Å, c = 18.388 Å
Li ×8 at 0.2275 0.8844 0.1543; neighbours 3 O at 1.83–2.30 Å
Mn ×8 at 0.7377 0.1814 0.3837; neighbours 6 O at 1.86–2.30 Å
P ×8 at 0.4171 0.3536 0.8732; neighbours 4 O at 1.46–1.60 Å
P ×8 at 0.4851 0.2496 0.4907; neighbours 4 O at 1.47–1.61 Å
P ×4 at 0.5000 0.1010 0.2500; neighbours 4 O at 1.48–1.60 Å
P ×8 at 0.7263 0.0532 0.8163; neighbours 4 O at 1.46–1.60 Å
P ×4 at 0.3949 0.0000 0.0000; neighbours 4 O at 1.51–1.57 Å
O ×8 at 0.4243 0.3933 0.6427; neighbours 1 P at 1.51 Å, 1 Mn at 1.92 Å
O ×8 at 0.6507 0.2520 0.6666; neighbours 1 P at 1.46 Å, 1 Li at 1.86 Å
O ×8 at 0.3296 0.2901 0.5009; neighbours 1 P at 1.47 Å, 1 Mn at 2.30 Å
O ×8 at 0.4094 0.3262 0.9587; neighbours 2 P at 1.57–1.60 Å
O ×8 at 0.5509 0.2545 0.4158; neighbours 1 P at 1.50 Å, 1 Mn at 1.94 Å
O ×8 at 0.6249 0.1657 0.2858; neighbours 1 P at 1.48 Å, 1 Mn at 2.07 Å
O ×8 at 0.6864 0.1664 0.8584; neighbours 1 P at 1.50 Å, 1 Mn at 1.86 Å
O ×8 at 0.5024 0.1099 0.9828; neighbours 2 P at 1.57–1.61 Å
O ×8 at 0.8161 0.0277 0.1261; neighbours 2 P at 1.58 Å
O ×8 at 0.5676 0.0121 0.1891; neighbours 2 P at 1.59 Å
O ×8 at 0.3125 0.0235 0.0701; neighbours 1 P at 1.51 Å, 1 Mn at 1.98 Å, 1 Li at 2.30 Å
O ×8 at 0.1955 0.0588 0.7533; neighbours 1 P at 1.46 Å, 1 Li at 1.83 Å
Volume 224.8 Å³ per formula unit, formation energy -42.88 eV per formula unit

### NdCl3O6
Space group P2/c (No. 13), 20 atoms in the conventional cell
Cell: a = 6.592 Å, b = 7.631 Å, c = 7.321 Å, β = 114.38 °
Nd ×2 at 0.0000 0.8869 0.2500; neighbours 8 O at 2.33–3.08 Å, 2 Cl at 2.97 Å
Cl ×4 at 0.3164 0.1838 0.3283; neighbours 1 O at 1.67 Å, 1 Nd at 2.97 Å
Cl ×2 at 0.5000 0.6228 0.2500; neighbours 2 O at 1.56 Å
O ×4 at 0.1220 0.8846 0.6086; neighbours 1 Cl at 1.67 Å, 2 Nd at 2.33–2.41 Å
O ×4 at 0.9539 0.5239 0.0516; neighbours 1 O at 1.21 Å, 1 Nd at 3.08 Å
O ×4 at 0.6550 0.7393 0.1862; neighbours 1 Cl at 1.56 Å, 1 Nd at 2.40 Å
Volume 167.7 Å³ per formula unit, formation energy -8.54 eV per formula unit

### ZnCuSe2O6
Space group P2_1/c (No. 14), 20 atoms in the conventional cell
Cell: a = 5.166 Å, b = 5.891 Å, c = 8.957 Å, β = 123.45 °
Zn ×2 at 0.0000 0.5000 0.5000; neighbours 4 O at 1.95–2.20 Å
Cu ×2 at 0.5000 0.5000 0.0000; neighbours 6 O at 1.98–2.40 Å
Se ×4 at 0.2406 0.5342 0.2464; neighbours 3 O at 1.70–1.72 Å
O ×4 at 0.5657 0.5730 0.2414; neighbours 1 Se at 1.72 Å, 1 Cu at 2.04 Å, 1 Zn at 2.20 Å
O ×4 at 0.9631 0.6972 0.0758; neighbours 1 Se at 1.70 Å, 1 Zn at 1.95 Å, 1 Cu at 2.40 Å
O ×4 at 0.6897 0.3054 0.5753; neighbours 1 Se at 1.71 Å, 1 Cu at 1.98 Å
Volume 113.7 Å³ per formula unit, formation energy -10.96 eV per formula unit

### SrC4S4O4
Space group P-1 (No. 2), 52 atoms in the conventional cell
Cell: a = 7.213 Å, b = 10.885 Å, c = 11.395 Å, α = 89.99 °, β = 74.67 °, γ = 89.88 °
Sr ×2 at 0.3274 0.7394 0.7315; neighbours 7 O at 2.49–2.73 Å, 2 S at 3.50–3.75 Å
Sr ×2 at 0.8273 0.7608 0.7318; neighbours 7 O at 2.49–2.73 Å, 2 S at 3.49–3.74 Å
C ×2 at 0.0444 0.3844 0.8400; neighbours 2 C at 1.42 Å, 1 S at 1.72 Å
C ×2 at 0.5750 0.1271 0.7121; neighbours 2 C at 1.42–1.46 Å, 1 S at 1.65 Å
C ×2 at 0.9247 0.6270 0.2880; neighbours 2 C at 1.42–1.46 Å, 1 S at 1.65 Å
C ×2 at 0.4558 0.8843 0.1599; neighbours 2 C at 1.42 Å, 1 S at 1.72 Å
C ×2 at 0.0419 0.2534 0.8549; neighbours 2 C at 1.44–1.48 Å, 1 S at 1.66 Å
C ×2 at 0.5686 0.2605 0.7220; neighbours 2 C at 1.46–1.48 Å, 1 S at 1.64 Å
C ×2 at 0.9315 0.7604 0.2781; neighbours 2 C at 1.46–1.48 Å, 1 S at 1.64 Å
C ×2 at 0.4579 0.7533 0.1450; neighbours 2 C at 1.44–1.48 Å, 1 S at 1.66 Å
S ×2 at 0.0160 0.5252 0.9102; neighbours 1 C at 1.72 Å, 1 S at 2.07 Å, 2 Sr at 3.50–3.74 Å
S ×2 at 0.6050 0.0242 0.6023; neighbours 1 O at 1.55 Å, 1 C at 1.65 Å
S ×2 at 0.8943 0.5240 0.3978; neighbours 1 O at 1.55 Å, 1 C at 1.65 Å
S ×2 at 0.4846 0.0251 0.0898; neighbours 1 C at 1.72 Å, 1 S at 2.07 Å, 2 Sr at 3.49–3.75 Å
S ×2 at 0.0199 0.1515 0.9664; neighbours 1 O at 1.54 Å, 1 C at 1.66 Å
S ×2 at 0.5722 0.3582 0.6116; neighbours 1 O at 1.51 Å, 1 C at 1.64 Å
S ×2 at 0.9282 0.8580 0.3886; neighbours 1 O at 1.51 Å, 1 C at 1.64 Å
S ×2 at 0.4794 0.6515 0.0335; neighbours 1 O at 1.54 Å, 1 C at 1.66 Å
O ×2 at 0.5970 0.5930 0.7185; neighbours 2 Sr at 2.49–2.50 Å
O ×2 at 0.0959 0.9073 0.7187; neighbours 2 Sr at 2.49–2.50 Å
O ×2 at 0.0878 0.6002 0.6706; neighbours 1 S at 1.55 Å, 2 Sr at 2.52 Å
O ×2 at 0.5870 0.8999 0.6705; neighbours 1 S at 1.55 Å, 2 Sr at 2.52 Å
O ×2 at 0.0061 0.7761 0.9144; neighbours 1 S at 1.54 Å, 2 Sr at 2.71–2.73 Å
O ×2 at 0.4203 0.7214 0.4976; neighbours 1 S at 1.51 Å, 1 Sr at 2.58 Å
O ×2 at 0.0796 0.2216 0.5022; neighbours 1 S at 1.51 Å, 1 Sr at 2.58 Å
O ×2 at 0.4943 0.2759 0.0857; neighbours 1 S at 1.54 Å, 2 Sr at 2.71–2.73 Å
Volume 215.7 Å³ per formula unit, formation energy -4.42 eV per formula unit

### LiMn3CrO8
Space group R3m (No. 160), 39 atoms in the conventional cell
Cell: a = 5.686 Å, c = 14.234 Å
Li ×3 at 0.0000 0.0000 0.8774; neighbours 4 O at 1.91–2.00 Å
Mn ×9 at 0.8319 0.6638 0.6671; neighbours 6 O at 1.88–1.93 Å, 2 Mn at 2.82 Å
Cr ×3 at 0.6667 0.3333 0.8326; neighbours 6 O at 1.96 Å
O ×3 at 0.3333 0.6667 0.9309; neighbours 3 Mn at 1.90 Å
O ×9 at 0.9662 0.4831 0.7414; neighbours 2 Mn at 1.88 Å, 1 Cr at 1.96 Å
O ×9 at 0.8175 0.6350 0.9238; neighbours 1 Li at 1.91 Å, 2 Mn at 1.92 Å, 1 Cr at 1.97 Å
O ×3 at 0.0000 0.0000 0.7372; neighbours 3 Mn at 1.93 Å, 1 Li at 2.00 Å
Volume 132.8 Å³ per formula unit, formation energy -26.23 eV per formula unit

### YCrTeO6
Space group P-31c (No. 163), 18 atoms in the conventional cell
Cell: a = 5.098 Å, c = 9.659 Å
Y ×2 at 0.0000 0.0000 0.5000; neighbours 6 O at 2.29 Å
Cr ×2 at 0.3333 0.6667 0.2500; neighbours 6 O at 1.98 Å
Te ×2 at 0.3333 0.6667 0.7500; neighbours 6 O at 1.92 Å
O ×12 at 0.6432 0.6336 0.3599; neighbours 1 Te at 1.92 Å, 1 Cr at 1.98 Å, 1 Y at 2.29 Å
Volume 108.7 Å³ per formula unit, formation energy -21.67 eV per formula unit